Crystal structures (computed, ±1.2 kcal/mol per atom)

### LiSr2In
Space group Fm-3m (No. 225), 16 atoms in the conventional cell
Cell: a = 8.136 Å
Sr ×8 at 0.2500 0.7500 0.2500; neighbours 4 Li at 3.52 Å, 4 In at 3.52 Å, 6 Sr at 4.07 Å
Li ×4 at 0.5000 0.0000 0.0000; neighbours 8 Sr at 3.52 Å
In ×4 at 0.5000 0.5000 0.0000; neighbours 8 Sr at 3.52 Å
Volume 134.7 Å³ per formula unit, formation energy -26 kcal/mol

### Na6MgS4O16
Space group P2_1/c (No. 14), 54 atoms in the conventional cell
Cell: a = 9.686 Å, b = 9.130 Å, c = 8.104 Å, β = 113.29 °
Na ×4 at 0.3871 0.8652 0.8165; neighbours 8 O at 2.28–3.03 Å
Na ×4 at 0.9460 0.8482 0.5895; neighbours 7 O at 2.33–2.95 Å
Na ×4 at 0.8126 0.9849 0.9658; neighbours 6 O at 2.32–2.47 Å
Mg ×2 at 0.5000 0.0000 0.5000; neighbours 6 O at 2.06–2.08 Å
S ×4 at 0.3592 0.3052 0.2774; neighbours 4 O at 1.47–1.48 Å
S ×4 at 0.1613 0.6482 0.8462; neighbours 4 O at 1.46–1.49 Å
O ×4 at 0.0357 0.8961 0.1794; neighbours 1 S at 1.47 Å, 4 Na at 2.32–2.95 Å
O ×4 at 0.2085 0.2571 0.6842; neighbours 1 S at 1.47 Å, 3 Na at 2.34–2.91 Å
O ×4 at 0.8550 0.4162 0.9975; neighbours 1 S at 1.46 Å, 3 Na at 2.33–2.73 Å
O ×4 at 0.3016 0.5954 0.8317; neighbours 1 S at 1.49 Å, 1 Mg at 2.06 Å, 2 Na at 2.44–2.62 Å
O ×4 at 0.4013 0.1035 0.6551; neighbours 1 S at 1.47 Å, 1 Mg at 2.08 Å, 1 Na at 2.57 Å
O ×4 at 0.4704 0.1846 0.3439; neighbours 1 S at 1.48 Å, 1 Mg at 2.06 Å, 2 Na at 2.28–3.03 Å
O ×4 at 0.3657 0.1041 0.9302; neighbours 1 S at 1.47 Å, 3 Na at 2.35–2.48 Å
O ×4 at 0.1676 0.6912 0.3601; neighbours 1 S at 1.47 Å, 3 Na at 2.32–2.41 Å
Volume 329.1 Å³ per formula unit, formation energy -1327 kcal/mol

### Sr3Al2H12O12
Space group Ia-3d (No. 230), 232 atoms in the conventional cell
Cell: a = 12.973 Å
Sr ×24 at 0.1250 0.0000 0.2500; neighbours 8 O at 2.56–2.64 Å
Al ×16 at 0.2500 0.7500 0.7500; neighbours 6 O at 1.91 Å
H ×96 at 0.2085 0.1499 0.5978; neighbours 1 O at 0.96 Å
O ×96 at 0.4512 0.1361 0.0285; neighbours 1 H at 0.96 Å, 1 Al at 1.91 Å, 2 Sr at 2.56–2.64 Å
Volume 272.9 Å³ per formula unit, formation energy -1366 kcal/mol

* * *

Crystal structure (±3 kJ/mol per atom)

### Li4Sn3V3Te2O16
Space group P1 (No. 1), 28 atoms in the conventional cell
Cell: a = 6.111 Å, b = 6.187 Å, c = 9.938 Å, α = 89.87 °, β = 89.90 °, γ = 60.97 °
Li ×1 at 0.3364 0.3342 0.9053; neighbours 4 O at 1.98–2.13 Å
Li ×1 at 0.9858 0.0033 0.9882; neighbours 4 O at 1.79–1.99 Å
Li ×1 at 0.9953 0.9909 0.4975; neighbours 4 O at 1.79–2.07 Å
Li ×1 at 0.6703 0.6599 0.3999; neighbours 4 O at 1.99–2.16 Å
V ×1 at 0.6661 0.1738 0.2107; neighbours 6 O at 1.96–2.13 Å
V ×1 at 0.8359 0.8250 0.7165; neighbours 6 O at 1.99–2.13 Å
V ×1 at 0.8357 0.3410 0.7116; neighbours 6 O at 2.09–2.22 Å
Sn ×1 at 0.3355 0.8263 0.7146; neighbours 6 O at 2.01–2.13 Å
Sn ×1 at 0.1664 0.6675 0.2153; neighbours 6 O at 2.06–2.10 Å
Sn ×1 at 0.1597 0.1743 0.2114; neighbours 6 O at 2.04–2.15 Å
Te ×1 at 0.3612 0.3012 0.4970; neighbours 5 O at 1.96–2.43 Å
Te ×1 at 0.6753 0.6631 0.9792; neighbours 6 O at 2.02–2.35 Å
O ×1 at 0.0174 0.4878 0.3260; neighbours 1 Li at 1.99 Å, 2 Sn at 2.05–2.06 Å
O ×1 at 0.3281 0.3378 0.1043; neighbours 1 Li at 1.98 Å, 2 Sn at 2.05–2.10 Å, 1 V at 2.09 Å
O ×1 at 0.0008 0.0009 0.3179; neighbours 1 Li at 1.79 Å, 2 Sn at 2.05–2.07 Å, 1 V at 2.08 Å
O ×1 at 0.9984 0.9982 0.8078; neighbours 1 Li at 1.79 Å, 2 V at 2.00–2.09 Å, 1 Sn at 2.03 Å
O ×1 at 0.2957 0.8584 0.0992; neighbours 1 Li at 1.99 Å, 2 Sn at 2.05–2.06 Å, 1 Te at 2.35 Å
O ×1 at 0.6797 0.1407 0.5954; neighbours 1 Li at 1.95 Å, 1 Te at 1.96 Å, 2 V at 2.09–2.22 Å
O ×1 at 0.6615 0.6830 0.6090; neighbours 2 V at 1.99–2.11 Å, 1 Sn at 2.03 Å, 1 Li at 2.08 Å
O ×1 at 0.9601 0.5368 0.8460; neighbours 1 Te at 2.02 Å, 2 V at 2.02–2.18 Å, 1 Li at 2.10 Å
O ×1 at 0.1518 0.6924 0.6050; neighbours 1 Li at 1.94 Å, 1 Sn at 2.01 Å, 1 V at 2.02 Å, 1 Te at 2.38 Å
O ×1 at 0.1819 0.1487 0.5952; neighbours 1 Te at 2.01 Å, 1 Li at 2.07 Å, 1 Sn at 2.11 Å, 1 V at 2.19 Å
O ×1 at 0.4981 0.4800 0.3201; neighbours 1 V at 1.99 Å, 1 Li at 2.03 Å, 1 Sn at 2.06 Å, 1 Te at 2.43 Å
O ×1 at 0.4785 0.0452 0.3422; neighbours 1 Te at 2.07 Å, 1 V at 2.13 Å, 1 Sn at 2.15 Å, 1 Li at 2.16 Å
O ×1 at 0.5200 0.9560 0.8466; neighbours 1 Te at 2.06 Å, 1 Sn at 2.13 Å, 1 Li at 2.13 Å, 1 V at 2.13 Å
O ×1 at 0.5190 0.5227 0.8445; neighbours 1 Li at 2.06 Å, 1 Te at 2.07 Å, 1 Sn at 2.10 Å, 1 V at 2.15 Å
O ×1 at 0.8394 0.8584 0.1056; neighbours 1 Li at 1.93 Å, 1 V at 2.01 Å, 1 Sn at 2.07 Å, 1 Te at 2.29 Å
O ×1 at 0.8458 0.2926 0.0958; neighbours 1 Li at 1.90 Å, 1 V at 1.96 Å, 1 Sn at 2.04 Å, 1 Te at 2.31 Å
Volume 328.5 Å³ per formula unit, formation energy -5268 kJ/mol